## Relaxed crystal structures (computed, from a machine-learned potential, ±0.05 eV per atom)

NbSn3
Space group P2_1/m (No. 11), 8 atoms in the conventional cell
Cell: a = 5.824 Å, b = 5.226 Å, c = 6.035 Å, β = 102.86 °
Nb ×2; neighbours 9 Sn at 2.79–3.14 Å, 2 Nb at 3.10 Å
Sn ×2; neighbours 6 Sn at 2.90–3.09 Å, 2 Nb at 3.06–3.12 Å
Sn ×2; neighbours 3 Nb at 2.79–3.10 Å, 6 Sn at 2.90–3.09 Å
Sn ×2; neighbours 4 Nb at 2.96–3.14 Å, 4 Sn at 3.05–3.09 Å
Volume 89.5 Å³ per formula unit, formation energy 0.03 eV per formula unit

Nb6Sn5
Space group Immm (No. 71), 44 atoms in the conventional cell
Cell: a = 5.650 Å, b = 9.168 Å, c = 16.757 Å
Nb ×4; neighbours 7 Sn at 2.93–2.98 Å, 8 Nb at 3.13–3.70 Å
Nb ×4; neighbours 6 Nb at 2.70–3.17 Å, 6 Sn at 2.88–3.12 Å
Nb ×8; neighbours 6 Sn at 2.79–3.02 Å, 6 Nb at 2.83–3.13 Å
Nb ×8; neighbours 6 Sn at 2.85–2.94 Å, 7 Nb at 2.86–3.70 Å
Sn ×4; neighbours 9 Nb at 2.85–3.12 Å
Sn ×4; neighbours 8 Nb at 2.79–2.96 Å
Sn ×4; neighbours 2 Sn at 2.76–2.89 Å, 6 Nb at 2.92–2.93 Å
Sn ×8; neighbours 7 Nb at 2.87–2.95 Å
Volume 217.0 Å³ per formula unit, formation energy -2.88 eV per formula unit

Ti3Nb3Sn2
Space group R32 (No. 155), 24 atoms in the conventional cell
Cell: a = 7.435 Å, c = 9.052 Å
Ti ×9; neighbours 6 Nb at 2.62–3.27 Å, 4 Sn at 2.91–2.94 Å, 4 Ti at 3.16–3.34 Å
Nb ×9; neighbours 6 Ti at 2.62–3.27 Å, 4 Sn at 2.94 Å, 4 Nb at 3.16–3.22 Å
Sn ×6; neighbours 6 Ti at 2.91–2.94 Å, 6 Nb at 2.94 Å
Volume 144.4 Å³ per formula unit, formation energy -2.39 eV per formula unit
Same arrangement of atoms: V3Mo3Si2, Cr3Mo3Si2, Nb3Mo3Al2, V3Cr3Si2

Sr3Nb
Space group Fm-3m (No. 225), 16 atoms in the conventional cell
Cell: a = 8.534 Å
Sr ×8; neighbours 4 Nb at 3.70 Å, 10 Sr at 3.70–4.27 Å
Sr ×4; neighbours 8 Sr at 3.70 Å, 6 Nb at 4.27 Å
Nb ×4; neighbours 14 Sr at 3.70–4.27 Å
Volume 155.4 Å³ per formula unit, formation energy 3.38 eV per formula unit
Same arrangement of atoms: Mn3Ga, ErTa3, MgMo3, CaEu3

Sr3Nb
Space group I4/mmm (No. 139), 8 atoms in the conventional cell
Cell: a = 5.521 Å, c = 10.364 Å
Sr ×4; neighbours 4 Nb at 3.79 Å, 8 Sr at 3.79–3.90 Å
Sr ×2; neighbours 8 Sr at 3.79 Å, 4 Nb at 3.90 Å
Nb ×2; neighbours 12 Sr at 3.79–3.90 Å
Volume 157.9 Å³ per formula unit, formation energy 3.38 eV per formula unit
Same arrangement of atoms: Cu3Ag, Zn3In, Tb3Tm, Ni3Zn

SrZr2Nb
Space group R3m (No. 160), 12 atoms in the conventional cell
Cell: a = 4.755 Å, c = 17.526 Å
Sr ×3; neighbours 10 Zr at 3.54–4.48 Å, 4 Nb at 3.56 Å, 6 Sr at 4.76 Å
Zr ×3; neighbours 3 Zr at 3.04 Å, 3 Nb at 3.05 Å, 4 Sr at 3.54–3.61 Å
Zr ×3; neighbours 3 Nb at 2.75 Å, 3 Zr at 3.04 Å, 6 Sr at 3.59–4.48 Å
Nb ×3; neighbours 6 Zr at 2.75–3.05 Å, 4 Sr at 3.56 Å
Volume 114.5 Å³ per formula unit, formation energy 2.51 eV per formula unit

TaNbTc2
Space group Fm-3m (No. 225), 16 atoms in the conventional cell
Cell: a = 6.327 Å
Ta ×4; neighbours 8 Tc at 2.74 Å, 6 Nb at 3.16 Å
Nb ×4; neighbours 8 Tc at 2.74 Å, 6 Ta at 3.16 Å
Tc ×8; neighbours 4 Ta at 2.74 Å, 4 Nb at 2.74 Å, 6 Tc at 3.16 Å
Volume 63.3 Å³ per formula unit, formation energy -1.89 eV per formula unit
Same arrangement of atoms: ScHfPd2, ScAu2Zn, MgHfAu2, NbV2Fe

Ta2NbTc
Space group Fm-3m (No. 225), 16 atoms in the conventional cell
Cell: a = 6.440 Å
Ta ×8; neighbours 4 Tc at 2.79 Å, 4 Nb at 2.79 Å, 6 Ta at 3.22 Å
Nb ×4; neighbours 8 Ta at 2.79 Å, 6 Tc at 3.22 Å
Tc ×4; neighbours 8 Ta at 2.79 Å, 6 Nb at 3.22 Å
Volume 66.8 Å³ per formula unit, formation energy -1.01 eV per formula unit
Same arrangement of atoms: ZrRh2Cu, MgPd2Ga, Er2IrRh, EuAg2Cd